Relaxed crystal structure (computed, ±0.05 eV per atom)

Ce5BiSb4
Space group R-3m (No. 166), 30 atoms in the conventional cell
Cell: a = 4.532 Å, c = 55.511 Å
Ce ×6 at 0.6667 0.3333 0.0344; neighbours 3 Sb at 3.19 Å, 3 Bi at 3.24 Å, 12 Ce at 4.51–4.63 Å
Ce ×3 at 0.3333 0.6667 0.1667; neighbours 6 Sb at 3.20 Å, 12 Ce at 4.51–4.53 Å
Ce ×6 at 0.0000 0.0000 0.1006; neighbours 6 Sb at 3.19 Å, 12 Ce at 4.51–4.53 Å
Bi ×3 at 0.6667 0.3333 0.3333; neighbours 6 Ce at 3.24 Å
Sb ×6 at 0.3333 0.6667 0.2661; neighbours 6 Ce at 3.19–3.20 Å
Sb ×6 at 0.0000 0.0000 0.1998; neighbours 6 Ce at 3.19 Å
Volume 329.1 Å³ per formula unit, formation energy -13.57 eV per formula unit